Crystal structures of BaSrPrZrO6 (calculated, from a machine-learned potential, ±1.5 kcal/mol)

a) F-43m, 154.9 Å³ per formula unit, energy above the lowest 9.9 kcal/mol; a = 8.526 Å
   Ba: 12 O at 3.01 Å
   Sr: 12 O at 3.01 Å
   Pr: 6 O at 2.19 Å
   Zr: 6 O at 2.08 Å
   O: 1 Zr at 2.08 Å, 1 Pr at 2.19 Å, 2 Sr at 3.01 Å, 2 Ba at 3.01 Å
b) P222, 151.7 Å³ per formula unit, energy above the lowest 0.0 kcal/mol; a = 8.429 Å, b = 8.483 Å, c = 8.486 Å
   Ba: 12 O at 2.71–3.46 Å
   Sr: 8 to 12 O at 2.52–3.38 Å
   Pr: 6 O at 2.19–2.23 Å
   Zr: 6 O at 2.08–2.11 Å
   O: 1 Zr at 2.08–2.11 Å, 1 Pr at 2.19–2.23 Å, 1 to 3 Ba at 2.71–3.46 Å, 1 to 3 Sr at 2.52–3.38 Å

* * *

Crystal structures of Ba2PrZrO6 (±6 kJ/mol)

A) Pn-3, 156.8 Å³ per formula unit, energy above the lowest 0.0 kJ/mol
   Ba: 12 O at 3.03 Å
   Ba: 12 O at 2.81–3.25 Å
   Pr: 6 O at 2.21 Å
   Zr: 6 O at 2.09 Å
   O: 1 Zr at 2.09 Å, 1 Pr at 2.21 Å, 4 Ba at 2.81–3.25 Å
B) Fm-3m, 157.5 Å³ per formula unit, energy above the lowest 3.7 kJ/mol
   Ba: 12 O at 3.03 Å
   Pr: 6 O at 2.20 Å
   Zr: 6 O at 2.09 Å
   O: 1 Zr at 2.09 Å, 1 Pr at 2.20 Å, 4 Ba at 3.03 Å

* * *

Relaxed crystal structures (±0.05 eV/atom)

### Pr3ZrSb5
Space group P6_3/mcm (No. 193), 18 atoms in the conventional cell
Cell: a = 9.414 Å, c = 6.254 Å
Pr ×6 at 0.0000 0.3832 0.2500; neighbours 9 Sb at 3.20–3.33 Å, 6 Pr at 3.82–4.77 Å, 2 Zr at 3.93 Å
Zr ×2 at 0.0000 0.0000 0.0000; neighbours 6 Sb at 2.93 Å, 2 Zr at 3.13 Å, 6 Pr at 3.93 Å
Sb ×6 at 0.0000 0.7365 0.2500; neighbours 2 Zr at 2.93 Å, 5 Pr at 3.20–3.33 Å
Sb ×4 at 0.6667 0.3333 0.0000; neighbours 2 Sb at 3.13 Å, 6 Pr at 3.32 Å
Volume 240.0 Å³ per formula unit, formation energy -1.192 eV/atom

### Ge
Space group Fd-3m (No. 227), 136 atoms in the conventional cell, origin choice 2
Cell: a = 15.349 Å
Ge ×8 at 0.1250 0.6250 0.1250
Ge ×32 at 0.5105 0.5105 0.7395; neighbours 3 Ge at 2.39 Å
Ge ×96 at 0.3777 0.1837 0.5663; neighbours 4 Ge at 2.39–2.55 Å
Volume 26.6 Å³ per formula unit, formation energy 0.390 eV/atom

### RbSb2
Space group C2/m (No. 12), 12 atoms in the conventional cell
Cell: a = 13.796 Å, b = 4.137 Å, c = 8.511 Å, β = 105.24 °
Rb ×4 at 0.8340 0.0000 0.7994; neighbours 9 Sb at 3.76–4.34 Å, 7 Rb at 4.14–5.42 Å
Sb ×4 at 0.5645 0.0000 0.8164; neighbours 2 Sb at 2.83 Å, 5 Rb at 3.76–3.81 Å
Sb ×4 at 0.9035 0.0000 0.3907; neighbours 3 Sb at 2.82 Å, 4 Rb at 3.84–4.34 Å
Volume 117.2 Å³ per formula unit, formation energy -0.352 eV/atom

### Er2In
Space group P6_3/mmc (No. 194), 6 atoms in the conventional cell
Cell: a = 5.268 Å, c = 6.609 Å
Er ×2 at 0.3333 0.6667 0.7500; neighbours 5 In at 3.04–3.30 Å, 12 Er at 3.46–4.49 Å
Er ×2 at 0.0000 0.0000 0.5000; neighbours 8 Er at 3.30–3.46 Å, 6 In at 3.46 Å
In ×2 at 0.6667 0.3333 0.7500; neighbours 11 Er at 3.04–3.46 Å
Volume 79.4 Å³ per formula unit, formation energy -0.472 eV/atom